## KMg14B polymorphs (calculated, ±2 kcal/mol)

1) P1, 376.7 Å³ per formula unit, energy above the lowest 0.0 kcal/mol; a = 6.296 Å, b = 6.371 Å, c = 9.727 Å, α = 91.5 °, β = 90.4 °, γ = 105.0 °
   K: 18 Mg at 3.33–4.30 Å
   Mg: 7 to 11 Mg at 2.91–3.50 Å, 0 to 2 K at 3.33–4.30 Å, 0 to 1 B at 2.37–2.62 Å
   B: 7 Mg at 2.37–2.62 Å

2) P1, 382.1 Å³ per formula unit, energy above the lowest 5.9 kcal/mol; a = 6.241 Å, b = 6.299 Å, c = 11.353 Å, α = 91.6 °, β = 97.8 °, γ = 119.6 °
   K: 16 Mg at 3.23–4.22 Å, 2 B at 3.43–3.46 Å
   Mg: 4 to 12 Mg at 2.98–3.50 Å, 0 to 1 B at 2.29–2.37 Å, 0 to 3 K at 3.23–4.22 Å
   B: 5 Mg at 2.29–2.37 Å, 2 K at 3.43–3.46 Å

---

## KMg14BO16 polymorphs (±7 meV/atom)

1) Pm, 308.9 Å³ per formula unit, relative energy 0 meV/atom; a = 4.318 Å, b = 8.776 Å, c = 8.152 Å, β = 90.0 °
   K: 10 O at 2.21–3.50 Å
   Mg: 6 O at 1.96–2.45 Å
   B: 3 O at 1.40–1.42 Å
   O: 4 to 6 Mg at 1.96–2.45 Å, 0 to 2 K at 2.21–3.50 Å, 0 to 1 B at 1.40–1.42 Å

2) Cm, 313.5 Å³ per formula unit, relative energy 35 meV/atom; a = 12.107 Å, b = 12.087 Å, c = 4.284 Å, β = 90.6 °
   K: 7 O at 2.17–3.54 Å
   Mg: 5 to 6 O at 1.90–2.46 Å
   B: 3 O at 1.38 Å
   O: 4 to 6 Mg at 1.90–2.46 Å, 0 to 2 K at 2.17–3.54 Å, 0 to 1 B at 1.38 Å

---

## KMg14CO16 polymorphs (±20 kJ/mol)

1) Pm, 319.2 Å³ per formula unit, relative energy 0.0 kJ/mol; a = 4.246 Å, b = 8.005 Å, c = 9.393 Å, β = 90.7 °
   K: 10 O at 2.23–3.52 Å
   Mg: 5 to 6 O at 1.96–2.38 Å
   C: 3 O at 1.37–1.41 Å
   O: 3 to 6 Mg at 1.96–2.38 Å, 0 to 2 K at 2.23–3.52 Å, 0 to 1 C at 1.37–1.41 Å

2) Cm, 314.3 Å³ per formula unit, relative energy 15.9 kJ/mol; a = 12.160 Å, b = 12.129 Å, c = 4.263 Å, β = 90.6 °
   K: 8 O at 2.17–3.53 Å
   Mg: 5 to 6 O at 1.90–2.55 Å
   C: 3 O at 1.38–1.40 Å
   O: 4 to 6 Mg at 1.90–2.55 Å, 0 to 2 K at 2.17–3.53 Å, 0 to 1 C at 1.38–1.40 Å

---

## KMg14Cd polymorphs (±2 kcal/mol)

A) P-6m2, 385.7 Å³ per formula unit, energy above the lowest 2.8 kcal/mol
   K: 12 Mg at 3.25–3.38 Å
   Mg: 10 to 12 Mg at 3.11–3.34 Å, 0 to 2 K at 3.25–3.38 Å, 0 to 2 Cd at 3.12–3.25 Å
   Cd: 12 Mg at 3.12–3.25 Å

B) Amm2, 385.2 Å³ per formula unit, energy above the lowest 0.0 kcal/mol
   K: 10 Mg at 3.25–3.35 Å, 2 Cd at 3.26 Å
   Mg: 8 to 12 Mg at 3.12–3.37 Å, 0 to 2 Cd at 3.13–3.38 Å, 0 to 2 K at 3.25–3.35 Å
   Cd: 10 Mg at 3.13–3.38 Å, 2 K at 3.26 Å